Be12Q, Q = Cr, Mo and W, space group I4/mmm (No. 139) (computed, ±1.2 kcal/mol per atom)

- Be12Cr: a 7.182 Å, c 4.127 Å, volume per formula unit 106.4 Å³, Q–Be distance 2.50 Å, formation energy from the elements -13 kcal/mol
- Be12Mo: a 7.201 Å, c 4.202 Å, volume per formula unit 108.9 Å³, Q–Be distance 2.52 Å, formation energy from the elements -34 kcal/mol
- Be12W: a 7.184 Å, c 4.204 Å, volume per formula unit 108.5 Å³, Q–Be distance 2.52 Å, formation energy from the elements -26 kcal/mol